Mixtures of solids and their lowest-energy products at 0 K (computed, from a machine-learned potential)

BaCl2 + SbCl3: no products of lower energy found

LuCl3 + Pr -> Lu + PrCl3
Formation energies (kcal/mol): LuCl3 -228; Pr 0; Lu 0; PrCl3 -249.
ΔE = 1×(0) + 1×(-249) − 1×(-228) − 1×(0) = -21 ± 2 kcal/mol

3 PdO + 2 Ac -> 3 Pd + Ac2O3
Formation energies (kcal/mol): PdO -27; Ac 0; Pd 0; Ac2O3 -422.
ΔE = 3×(0) + 1×(-422) − 3×(-27) − 2×(0) = -341 ± 4 kcal/mol

PbS2 + 4 Rb -> Pb + 2 Rb2S
Formation energies (kcal/mol): PbS2 -21.2; Rb 0.0; Pb 0.0; Rb2S -83.8.
ΔE = 1×(0.0) + 2×(-83.8) − 1×(-21.2) − 4×(0.0) ≈ -146 ± 6 kcal/mol

InF3 + 3 K -> In + 3 KF
Formation energies (kcal/mol): InF3 -254; K 0; In 0; KF -136.
ΔE = 1×(0) + 3×(-136) − 1×(-254) − 3×(0) = -154 ± 3 kcal/mol

IrBr3 + AlBr3: no products of lower energy found

TiSe2 + 2 Na2Se -> Na4TiSe4
Formation energies (kcal/mol): TiSe2 -85.0; Na2Se -87.7; Na4TiSe4 -270.1.
ΔE = 1×(-270.1) − 1×(-85.0) − 2×(-87.7) ≈ -10 ± 6 kcal/mol

Cs2S + Pb: no products of lower energy found

VF5 + CdF2: no products of lower energy found

SrTe + In: no products of lower energy found

BaBr2 + Ce: no products of lower energy found

Gd2Te3 + PuTe2: no products of lower energy found

CeI3 + Ir: no products of lower energy found

Re2O7 + SiO2: no products of lower energy found

GeTe + Eu → Ge + EuTe
Formation energies (eV): GeTe -0.13; Eu 0.00; Ge 0.00; EuTe -4.00.
ΔE = 1×(0.00) + 1×(-4.00) − 1×(-0.13) − 1×(0.00) = -3.87 ± 0.12 eV

AgCl + SiCl4: no products of lower energy found

Al2S3 + Sn: no products of lower energy found
TcI4 + LuI3: no products of lower energy found
As2O3 + Sb2O3 = 2 SbAsO3   -11 ± 16 kJ/mol
GaI3 + SnI4: no products of lower energy found
BiBr3 + WBr4: no products of lower energy found
BN + Mn: no products of lower energy found
BiBr3 + CdBr2: no products of lower energy found
MnF2 + CoF2: no products of lower energy found
CrI3 + CeI3: no products of lower energy found
32 NbI5 + 40 Zr = 17 Nb + 5 Nb3I8 + 40 ZrI3   -11486 ± 80 kJ/mol

BaO + EuO: no products of lower energy found

Er2O3 + Yb2O3: no products of lower energy found

5 TbI3 + 6 Pr = 5 Tb + 3 Pr2I5
Formation energies (eV): TbI3 -6.008; Pr 0.000; Tb 0.000; Pr2I5 -11.202.
ΔE = 5×(0.000) + 3×(-11.202) − 5×(-6.008) − 6×(0.000) ≈ -3.57 ± 0.5 eV

TcF4 + HoF3: no products of lower energy found

SrS + In: no products of lower energy found

TlF3 + Y = Tl + YF3
Formation energies (eV): TlF3 -7.61; Y 0.00; Tl 0.00; YF3 -17.97.
ΔE = 1×(0.00) + 1×(-17.97) − 1×(-7.61) − 1×(0.00) = -10.36 ± 0.1 eV

AgBr + BBr3: no products of lower energy found

Al2S3 + Hg: no products of lower energy found

Rb2S + Mn: no products of lower energy found

3 GeBr4 + 4 Ti = 3 Ge + 4 TiBr3
Formation energies (eV): GeBr4 -3.58; Ti 0.00; Ge 0.00; TiBr3 -5.60.
ΔE = 3×(0.00) + 4×(-5.60) − 3×(-3.58) − 4×(0.00) = -11.66 ± 0.4 eV